## Polymorphs of LiSn2H3P4O16 (computed, machine-learned potential, ±4 kcal/mol)

a) P1, 281.8 Å³ per formula unit, relative energy 10.4 kcal/mol; a = 4.889 Å, b = 7.392 Å, c = 8.031 Å, α = 89.7 °, β = 88.8 °, γ = 76.2 °
   Li: 5 O at 1.93–2.40 Å
   Sn: 6 O at 1.98–2.06 Å
   P: 4 O at 1.47–1.60 Å
   H: 1 O at 0.98–1.03 Å
   O: 1 P at 1.47–1.60 Å, 0 to 1 Sn at 1.98–2.06 Å, 0 to 1 Li at 1.93–2.40 Å, 0 to 1 H at 0.98–1.03 Å
b) P1, 283.7 Å³ per formula unit, relative energy 0.0 kcal/mol; a = 4.902 Å, b = 7.479 Å, c = 7.957 Å, α = 89.7 °, β = 89.1 °, γ = 76.6 °
   Li: 5 O at 1.92–2.44 Å
   Sn: 6 O at 1.98–2.11 Å
   P: 4 O at 1.50–1.58 Å
   H: 1 O at 0.98–1.02 Å
   O: 1 P at 1.50–1.58 Å, 0 to 1 Sn at 1.98–2.11 Å, 0 to 1 Li at 1.92–2.44 Å, 0 to 1 H at 0.98–1.02 Å

* * *

## Polymorphs of LiSn2P3O12 (±3 kcal/mol)

a) P2_12_12, 226.3 Å³ per formula unit, energy above the lowest 7.0 kcal/mol; a = 8.722 Å, b = 12.033 Å, c = 8.626 Å
   Li: 4 O at 1.90–1.98 Å
   Sn: 6 O at 1.96–2.06 Å
   P: 4 O at 1.50–1.56 Å
   O: 1 P at 1.50–1.56 Å, 1 Sn at 1.96–2.06 Å, 0 to 1 Li at 1.90–1.98 Å

b) Pca2_1, 224.4 Å³ per formula unit, energy above the lowest 8.4 kcal/mol; a = 8.632 Å, b = 11.906 Å, c = 8.736 Å
   Li: 4 O at 1.91–2.00 Å
   Sn: 6 O at 1.94–2.09 Å
   P: 4 O at 1.50–1.56 Å
   O: 1 P at 1.50–1.56 Å, 1 Sn at 1.94–2.09 Å, 0 to 1 Li at 1.91–2.00 Å

c) P-1, 229.6 Å³ per formula unit, energy above the lowest 6.3 kcal/mol; a = 8.393 Å, b = 8.430 Å, c = 8.799 Å, α = 90.1 °, β = 117.4 °, γ = 119.6 °
   Li: 4 O at 1.94–2.19 Å
   Sn: 6 O at 1.98–2.07 Å
   P: 4 O at 1.51–1.55 Å
   O: 1 P at 1.51–1.55 Å, 1 Sn at 1.98–2.07 Å, 0 to 1 Li at 1.94–2.19 Å

d) P2_1/c, 219.2 Å³ per formula unit, energy above the lowest 0.0 kcal/mol; a = 8.430 Å, b = 8.694 Å, c = 14.537 Å, β = 124.6 °
   Li: 4 O at 1.95–2.01 Å
   Sn: 6 O at 1.97–2.05 Å
   P: 4 O at 1.51–1.55 Å
   O: 1 P at 1.51–1.55 Å, 1 Sn at 1.97–2.05 Å, 0 to 1 Li at 1.95–2.01 Å